## Polymorphs of MgTmS3 (computed, machine-learned potential, ±3 kJ/mol)

A) R-3, 110.1 Å³ per formula unit, relative energy 0.0 kJ/mol; a = 6.678 Å, c = 17.098 Å
   Tm (0.333, 0.667, 0.016): 6 S at 2.64–2.70 Å
   Mg (0.000, 0.000, 0.150): 6 S at 2.51–2.67 Å
   S (0.316, 0.011, 0.248): 2 Mg at 2.51–2.67 Å, 2 Tm at 2.64–2.70 Å
B) C2/m, 123.3 Å³ per formula unit, relative energy 47.0 kJ/mol; a = 7.621 Å, b = 11.332 Å, c = 6.621 Å, β = 120.4 °
   Tm (0.220, 0.000, 0.247): 6 S at 2.62–2.88 Å
   Mg (0.500, 0.162, 0.000): 6 S at 2.50–2.88 Å
   S (0.427, 0.349, 0.156): 2 Mg at 2.54–2.88 Å, 2 Tm at 2.62–2.88 Å
   S (0.416, 0.000, 0.707): 2 Mg at 2.50 Å, 2 Tm at 2.63 Å


## Polymorphs of MgTmSe3 (±0.8 kcal/mol)

A) R-3, 125.7 Å³ per formula unit, relative energy 4.6 kcal/mol; a = 6.959 Å, c = 17.979 Å
   Tm (0.333, 0.667, 0.012): 6 Se at 2.76–2.81 Å
   Mg (0.000, 0.000, 0.152): 6 Se at 2.63–2.79 Å
   Se (0.319, 0.007, 0.248): 2 Mg at 2.63–2.79 Å, 2 Tm at 2.76–2.81 Å

B) P-1, 117.6 Å³ per formula unit, relative energy 0.0 kcal/mol; a = 5.855 Å, b = 7.024 Å, c = 7.111 Å, α = 112.0 °, β = 96.8 °, γ = 113.8 °
   Tm (0.060, 0.849, 0.196): 7 Se at 2.80–3.38 Å
   Mg (0.328, 0.668, 0.500): 6 Se at 2.66–2.71 Å
   Se (0.853, 0.399, 0.190): 2 Mg at 2.68–2.71 Å, 2 Tm at 2.87 Å
   Se (0.311, 0.295, 0.194): 2 Mg at 2.66–2.70 Å, 2 Tm at 2.85–2.88 Å
   Se (0.671, 0.923, 0.353): 2 Mg at 2.66–2.71 Å, 3 Tm at 2.80–3.38 Å


## Polymorphs of MgUS2O21 (±7 meV/atom)

1) Cc, 347.7 Å³ per formula unit, relative energy 56 meV/atom
   Mg: 6 O at 1.93–2.44 Å
   U: 7 O at 1.77–2.58 Å
   S: 4 O at 1.45–1.49 Å
   O: 0 to 1 S at 1.45–1.49 Å, 0 to 1 Mg at 1.93–2.44 Å, 0 to 1 U at 1.77–2.58 Å, 0 to 2 O at 1.20–1.29 Å
2) P1, 322.8 Å³ per formula unit, relative energy 0 meV/atom
   Mg: 6 O at 1.95–2.32 Å
   U: 7 O at 1.77–2.74 Å
   S: 4 O at 1.43–1.50 Å
   O: 0 to 1 S at 1.43–1.50 Å, 0 to 1 Mg at 1.95–2.32 Å, 0 to 1 U at 1.77–2.74 Å, 0 to 2 O at 1.20–1.29 Å


## Polymorphs of MgV12B4O20 (±6 kcal/mol)

A) Pm, 368.3 Å³ per formula unit, energy above the lowest 14.6 kcal/mol
   Mg: 6 O at 1.91–2.40 Å
   V: 5 to 6 O at 1.98–2.41 Å, 0 to 2 V at 2.59–2.84 Å
   B: 3 O at 1.33–1.42 Å
   O: 0 to 1 B at 1.33–1.42 Å, 2 to 5 V at 1.98–2.41 Å, 0 to 2 Mg at 1.91–2.40 Å

B) Pm, 369.0 Å³ per formula unit, energy above the lowest 11.7 kcal/mol
   Mg: 4 O at 1.86–1.93 Å
   V: 6 O at 1.93–2.45 Å, 0 to 2 V at 2.64–2.80 Å
   B: 3 O at 1.33–1.44 Å
   O: 0 to 1 B at 1.33–1.44 Å, 3 to 5 V at 1.93–2.45 Å, 0 to 2 Mg at 1.86–1.93 Å

C) Pm, 364.2 Å³ per formula unit, energy above the lowest 5.1 kcal/mol
   Mg: 3 O at 1.89–1.91 Å
   V: 3 to 6 O at 1.85–2.30 Å, 0 to 2 V at 2.38–2.79 Å
   B: 3 O at 1.35–1.40 Å
   O: 0 to 1 B at 1.35–1.40 Å, 0 to 2 Mg at 1.89–1.91 Å, 1 to 5 V at 1.85–2.30 Å

D) Pm, 367.8 Å³ per formula unit, energy above the lowest 0.0 kcal/mol
   Mg: 6 O at 1.93–2.33 Å
   V: 5 to 6 O at 1.99–2.67 Å, 0 to 2 V at 2.64–2.79 Å
   B: 3 O at 1.33–1.40 Å
   O: 0 to 1 B at 1.33–1.40 Å, 0 to 2 Mg at 1.93–2.33 Å, 2 to 5 V at 1.99–2.67 Å